# Relaxed crystal structures (calculated, machine-learned potential, ±0.7 kcal/mol per atom)

GdSe2
Space group P4/nmm (No. 129), 6 atoms in the conventional cell, origin choice 2
Cell: a = 4.051 Å, c = 8.288 Å
Gd ×2 at 0.2500 0.2500 0.7258; neighbours 9 Se at 2.96–3.04 Å
Se ×2 at 0.2500 0.7500 0.0000; neighbours 4 Se at 2.86 Å, 4 Gd at 3.04 Å
Se ×2 at 0.2500 0.2500 0.3682; neighbours 5 Gd at 2.96 Å
Volume 68.0 Å³ per formula unit, formation energy -127 kcal/mol

Al4Ta3O14
Space group P3 (No. 143), 21 atoms in the conventional cell
Cell: a = 7.374 Å, c = 4.502 Å
Ta ×3 at 0.0591 0.4411 0.9992; neighbours 6 O at 1.90–2.08 Å
Al ×3 at 0.9690 0.7511 0.5062; neighbours 6 O at 1.82–1.99 Å
Al ×1 at 0.6667 0.3333 0.5037; neighbours 6 O at 1.87–1.90 Å
O ×3 at 0.7277 0.5713 0.2707; neighbours 1 Ta at 1.90 Å, 2 Al at 1.90–1.92 Å
O ×3 at 0.1358 0.7169 0.2254; neighbours 1 Al at 1.87 Å, 2 Ta at 2.02–2.08 Å
O ×3 at 0.9022 0.5192 0.7259; neighbours 2 Al at 1.82–1.87 Å, 1 Ta at 1.96 Å
O ×3 at 0.7693 0.8094 0.7259; neighbours 2 Al at 1.87–1.99 Å, 1 Ta at 1.93 Å
O ×1 at 0.3333 0.6667 0.8069; neighbours 3 Ta at 2.06 Å
O ×1 at 0.0000 0.0000 0.3196; neighbours 3 Al at 1.93 Å
Volume 212.0 Å³ per formula unit, formation energy -1517 kcal/mol